Rb2HgQCl6 (Fm-3m), Q = Al, Ga, In and Tl (calculated, ±0.03 eV/atom)

compound,a (Å),volume per formula unit (Å³),formation energy (eV/atom)
Rb2HgAlCl6,10.275,271.2,-1.683
Rb2HgGaCl6,10.270,270.8,-1.509
Rb2HgInCl6,10.544,293.1,-1.515
Rb2HgTlCl6,10.592,297.1,-1.373

---

Rb2LRhF6 (Fm-3m), L = Li, Na and K (±3 kJ/mol per atom)

Rb2LiRhF6: a 8.159 Å; formation energy -2527 kJ/mol. Rb2NaRhF6: a 8.415 Å; formation energy -2521 kJ/mol. Rb2KRhF6: a 8.836 Å; formation energy -2488 kJ/mol.

---

Rb2KAlT6 (Fm-3m), T = F, Cl and Br (±0.03 eV/atom)

| compound | a (Å) | T–Al distance (Å) | formation energy (eV/atom) |
| --- | --- | --- | --- |
| Rb2KAlF6 | 8.600 | 1.81 | -3.478 |
| Rb2KAlCl6 | 10.399 | 2.31 | -2.129 |
| Rb2KAlBr6 | 11.007 | 2.48 | -1.718 |

---

Rb2KTCl6 (Fm-3m), T = Al, Ga, In and Tl (±3 kJ/mol per atom)

compound,a (Å),volume per formula unit (Å³),T–Cl distance (Å),formation energy (kJ/mol)
Rb2KAlCl6,10.399,281.2,2.31,-2054
Rb2KGaCl6,10.463,286.4,2.35,-1851
Rb2KInCl6,10.743,310.0,2.49,-1860
Rb2KTlCl6,10.847,319.1,2.54,-1632